Crystal structures of Mg14YSn (calculated, ±2 kcal/mol)

a) Amm2, 370.9 Å³ per formula unit, relative energy 0.0 kcal/mol; a = 10.383 Å, b = 6.319 Å, c = 11.306 Å
   Y: 2 Sn at 3.16 Å, 10 Mg at 3.22–3.25 Å
   Mg: 8 to 12 Mg at 3.10–3.27 Å, 0 to 2 Sn at 3.15–3.32 Å, 0 to 2 Y at 3.22–3.25 Å
   Sn: 10 Mg at 3.15–3.32 Å, 2 Y at 3.16 Å

b) P-6m2, 373.1 Å³ per formula unit, relative energy 10.7 kcal/mol; a = 6.460 Å, c = 10.324 Å
   Y: 12 Mg at 3.23 Å
   Mg: 10 to 12 Mg at 3.12–3.34 Å, 0 to 2 Y at 3.23 Å, 0 to 2 Sn at 3.13–3.23 Å
   Sn: 12 Mg at 3.13–3.23 Å

---

YTSn in Pnma (No. 62): T = Ni, Pd and Pt (±0.05 eV/atom)

- YNiSn: a 7.097 Å, b 4.435 Å, c 7.609 Å, volume per formula unit 59.9 Å³, energy of formation -0.808 eV/atom
- YPdSn: a 7.136 Å, b 4.563 Å, c 7.860 Å, volume per formula unit 64.0 Å³, energy of formation -1.064 eV/atom
- YPtSn: a 7.124 Å, b 4.510 Å, c 7.905 Å, volume per formula unit 63.5 Å³, energy of formation -1.177 eV/atom